# Polymorphs of MgCo5FeO12 (calculated, machine-learned potential, ±3 kcal/mol)

A) P1, 185.8 Å³ per formula unit, relative energy 0.6 kcal/mol
   Mg: 6 O at 2.09–2.13 Å
   Fe: 6 O at 1.83–1.92 Å
   Co: 6 O at 1.84–1.94 Å
   O: 0 to 1 Fe at 1.83–1.92 Å, 2 to 3 Co at 1.84–1.94 Å, 0 to 1 Mg at 2.09–2.13 Å
B) Cm, 185.8 Å³ per formula unit, relative energy 0.9 kcal/mol
   Mg: 6 O at 2.10 Å
   Fe: 6 O at 1.81–1.95 Å
   Co: 6 O at 1.84–1.94 Å
   O: 2 to 3 Co at 1.84–1.94 Å, 0 to 1 Fe at 1.81–1.95 Å, 0 to 1 Mg at 2.10 Å
C) Cm, 186.1 Å³ per formula unit, relative energy 0.0 kcal/mol
   Mg: 6 O at 2.09–2.12 Å
   Fe: 6 O at 1.81–1.93 Å
   Co: 6 O at 1.84–1.94 Å
   O: 0 to 1 Fe at 1.81–1.93 Å, 2 to 3 Co at 1.84–1.94 Å, 0 to 1 Mg at 2.09–2.12 Å

# Polymorphs of MgCo5MnO12

a) Cm, 186.9 Å³ per formula unit, energy above the lowest 2.5 kcal/mol; a = 4.839 Å, b = 8.382 Å, c = 9.356 Å, β = 99.8 °
   Mg: 6 O at 2.09–2.12 Å
   Mn: 6 O at 1.85–1.94 Å
   Co: 6 O at 1.84–1.94 Å
   O: 2 to 3 Co at 1.84–1.94 Å, 0 to 1 Mn at 1.85–1.94 Å, 0 to 1 Mg at 2.09–2.12 Å

b) P1, 186.4 Å³ per formula unit, energy above the lowest 1.0 kcal/mol; a = 4.839 Å, b = 4.840 Å, c = 9.331 Å, α = 85.0 °, β = 80.0 °, γ = 60.0 °
   Mg: 6 O at 2.09–2.12 Å
   Mn: 6 O at 1.86–1.95 Å
   Co: 6 O at 1.84–1.95 Å
   O: 2 to 3 Co at 1.84–1.95 Å, 0 to 1 Mn at 1.86–1.95 Å, 0 to 1 Mg at 2.09–2.12 Å

c) P1, 186.7 Å³ per formula unit, energy above the lowest 0.0 kcal/mol; a = 4.842 Å, b = 4.842 Å, c = 9.331 Å, α = 80.3 °, β = 84.8 °, γ = 60.0 °
   Mg: 6 O at 2.09–2.12 Å
   Mn: 6 O at 1.87–1.92 Å
   Co: 6 O at 1.84–1.94 Å
   O: 2 to 3 Co at 1.84–1.94 Å, 0 to 1 Mn at 1.87–1.92 Å, 0 to 1 Mg at 2.09–2.12 Å